# Relaxed crystal structures (calculated, machine-learned potential, ±0.03 eV/atom)

### MnN6O16
Space group P1 (No. 1), 46 atoms in the conventional cell
Cell: a = 8.339 Å, b = 9.354 Å, c = 10.357 Å, α = 109.42 °, β = 90.64 °, γ = 92.65 °
Mn ×1; neighbours 4 O at 1.57–1.79 Å
Mn ×1; neighbours 5 O at 1.58–2.63 Å
N ×1; neighbours 1 N at 1.12 Å
N ×1; neighbours 1 N at 1.13 Å
N ×1; neighbours 1 N at 1.12 Å
N ×1; neighbours 1 N at 1.12 Å
N ×1; neighbours 2 O at 1.19 Å
N ×1; neighbours 2 O at 1.19 Å
N ×1; neighbours 2 O at 1.19 Å
N ×1; neighbours 2 O at 1.19 Å
N ×1; neighbours 1 N at 1.12 Å, 1 O at 1.19 Å
N ×1; neighbours 1 N at 1.13 Å, 1 O at 1.18 Å
N ×1; neighbours 1 N at 1.12 Å, 1 O at 1.19 Å
N ×1; neighbours 1 N at 1.12 Å, 1 O at 1.19 Å
O ×1; neighbours 1 O at 1.42 Å, 1 Mn at 1.79 Å
O ×1; neighbours 1 O at 1.21 Å
O ×1; neighbours 1 O at 1.21 Å
O ×1; neighbours 1 O at 1.41 Å, 1 Mn at 1.78 Å
O ×1; neighbours 1 O at 1.42 Å, 1 Mn at 1.78 Å
O ×1; neighbours 1 O at 1.21 Å
O ×1; neighbours 1 O at 1.21 Å
O ×1; neighbours 1 O at 1.41 Å, 1 Mn at 1.78 Å
O ×1; neighbours 1 Mn at 1.58 Å
O ×1; neighbours 1 Mn at 1.58 Å
O ×1; neighbours 1 Mn at 1.57 Å
O ×1; neighbours 1 Mn at 1.58 Å
O ×1; neighbours 1 O at 1.21 Å
O ×1; neighbours 1 O at 1.21 Å
O ×1; neighbours 1 O at 1.21 Å
O ×1; neighbours 1 O at 1.21 Å
O ×1; neighbours 1 N at 1.19 Å
O ×1; neighbours 1 N at 1.19 Å
O ×1; neighbours 1 N at 1.19 Å
O ×1; neighbours 1 N at 1.19 Å
O ×1; neighbours 1 N at 1.20 Å
O ×1; neighbours 1 N at 1.20 Å
O ×1; neighbours 1 N at 1.20 Å
O ×1; neighbours 1 N at 1.20 Å
O ×1; neighbours 1 O at 1.21 Å
O ×1; neighbours 1 O at 1.21 Å
O ×1; neighbours 1 O at 1.21 Å
O ×1; neighbours 1 O at 1.21 Å
O ×1; neighbours 1 N at 1.19 Å
O ×1; neighbours 1 N at 1.18 Å
O ×1; neighbours 1 N at 1.19 Å, 1 Mn at 2.63 Å
O ×1; neighbours 1 N at 1.19 Å
Volume 380.4 Å³ per formula unit, formation energy -0.065 eV/atom

---

### Mn4NO8
Space group I4/m (No. 87), 26 atoms in the conventional cell
Cell: a = 9.750 Å, c = 2.852 Å
Mn ×8; neighbours 6 O at 1.88–1.90 Å
N ×2
O ×8; neighbours 3 Mn at 1.90 Å
O ×8; neighbours 3 Mn at 1.88–1.89 Å
Volume 135.5 Å³ per formula unit, formation energy -1.292 eV/atom

---

### MnPNO5
Space group P2_1 (No. 4), 16 atoms in the conventional cell
Cell: a = 5.601 Å, b = 5.130 Å, c = 8.201 Å, β = 95.89 °
Mn ×2; neighbours 5 O at 2.03–2.29 Å
P ×2; neighbours 4 O at 1.50–1.59 Å
N ×2; neighbours 2 O at 1.13–1.61 Å
O ×2; neighbours 1 P at 1.50 Å, 1 Mn at 2.03 Å
O ×2; neighbours 1 P at 1.59 Å, 1 N at 1.61 Å
O ×2; neighbours 1 N at 1.13 Å
O ×2; neighbours 1 P at 1.54 Å, 2 Mn at 2.08–2.29 Å
O ×2; neighbours 1 P at 1.54 Å, 2 Mn at 2.08–2.22 Å
Volume 117.2 Å³ per formula unit, formation energy -1.620 eV/atom

---

### Mn4P3NO12
Space group Pnnm (No. 58), 80 atoms in the conventional cell
Cell: a = 9.810 Å, b = 16.149 Å, c = 6.268 Å
Mn ×4; neighbours 5 O at 1.91–2.13 Å
Mn ×4; neighbours 6 O at 2.01–2.34 Å
Mn ×8; neighbours 6 O at 2.07–2.30 Å
P ×4; neighbours 4 O at 1.53–1.58 Å
P ×4; neighbours 4 O at 1.51–1.60 Å
P ×4; neighbours 4 O at 1.49–1.58 Å
N ×4; neighbours 1 N at 1.10 Å
O ×8; neighbours 1 P at 1.53 Å, 1 Mn at 1.94 Å
O ×4; neighbours 1 P at 1.58 Å, 2 Mn at 1.91–2.13 Å
O ×4; neighbours 1 P at 1.60 Å, 3 Mn at 1.93–2.24 Å
O ×4; neighbours 1 P at 1.49 Å, 1 Mn at 2.01 Å
O ×8; neighbours 1 P at 1.51 Å, 2 Mn at 2.15–2.30 Å
O ×4; neighbours 1 P at 1.58 Å, 3 Mn at 2.23–2.33 Å
O ×8; neighbours 1 P at 1.54 Å, 2 Mn at 2.07–2.34 Å
O ×4; neighbours 1 P at 1.54 Å, 2 Mn at 2.10 Å
O ×4; neighbours 1 P at 1.53 Å, 2 Mn at 2.09 Å
Volume 248.3 Å³ per formula unit, formation energy -2.287 eV/atom


# Relaxed crystal structure

### Mn2N2S3O12
Space group P2_12_12_1 (No. 19), 76 atoms in the conventional cell
Cell: a = 9.515 Å, b = 9.579 Å, c = 10.052 Å
Mn ×4 at 0.4127 0.4106 0.4155; neighbours 6 O at 1.89–2.15 Å
Mn ×4 at 0.1494 0.1388 0.1512; neighbours 6 O at 1.88–2.16 Å
S ×4 at 0.5390 0.7203 0.3731; neighbours 4 O at 1.44–1.51 Å
S ×4 at 0.7298 0.3732 0.5317; neighbours 4 O at 1.45–1.48 Å
S ×4 at 0.3735 0.5483 0.7361; neighbours 4 O at 1.44–1.49 Å
N ×4 at 0.7097 0.7203 0.7050
N ×4 at 0.9347 0.9423 0.9263
O ×4 at 0.6917 0.7354 0.4103; neighbours 1 S at 1.51 Å, 1 Mn at 1.88 Å
O ×4 at 0.7490 0.4254 0.6660; neighbours 1 S at 1.45 Å, 1 Mn at 2.16 Å
O ×4 at 0.4132 0.6981 0.7495; neighbours 1 S at 1.49 Å, 1 Mn at 1.94 Å
O ×4 at 0.2569 0.4780 0.3118; neighbours 1 S at 1.48 Å, 1 Mn at 1.92 Å
O ×4 at 0.4862 0.2895 0.2523; neighbours 1 S at 1.44 Å, 1 Mn at 2.13 Å
O ×4 at 0.3060 0.2593 0.4889; neighbours 1 S at 1.48 Å, 1 Mn at 1.92 Å
O ×4 at 0.9578 0.7223 0.5195; neighbours 1 S at 1.44 Å, 1 Mn at 2.15 Å
O ×4 at 0.7155 0.5289 0.9329; neighbours 1 S at 1.46 Å, 1 Mn at 1.92 Å
O ×4 at 0.5167 0.9648 0.7011; neighbours 1 S at 1.46 Å, 1 Mn at 1.93 Å
O ×4 at 0.5137 0.5686 0.3556; neighbours 1 S at 1.48 Å, 1 Mn at 1.89 Å
O ×4 at 0.5798 0.3446 0.5059; neighbours 1 S at 1.48 Å, 1 Mn at 1.94 Å
O ×4 at 0.3542 0.5126 0.5981; neighbours 1 S at 1.44 Å, 1 Mn at 2.15 Å
Volume 229.0 Å³ per formula unit, formation energy -0.952 eV/atom